# Crystal structures (calculated, machine-learned potential, ±0.03 eV/atom)

### PtN2Cl2
Space group P-1 (No. 2), 20 atoms in the conventional cell
Cell: a = 5.492 Å, b = 8.195 Å, c = 8.638 Å, α = 92.19 °, β = 93.27 °, γ = 109.26 °
Pt ×1 at 0.5000 0.5000 0.5000; neighbours 4 Cl at 2.30 Å
Pt ×1 at 0.0000 0.0000 0.0000; neighbours 4 Cl at 2.31–2.34 Å
Pt ×1 at 0.0000 0.5000 0.5000; neighbours 4 N at 1.85–2.06 Å
Pt ×1 at 0.5000 0.0000 0.0000; neighbours 4 N at 2.00–2.02 Å
N ×2 at 0.6135 0.0580 0.2248; neighbours 1 Cl at 1.71 Å, 1 Pt at 2.00 Å
N ×2 at 0.9588 0.4467 0.2881; neighbours 1 Pt at 1.85 Å
N ×2 at 0.6813 0.2460 0.9472; neighbours 1 Cl at 1.69 Å, 1 Pt at 2.02 Å
N ×2 at 0.8100 0.2459 0.5437; neighbours 1 Cl at 1.69 Å, 1 Pt at 2.06 Å
Cl ×2 at 0.5379 0.5660 0.7634; neighbours 1 Pt at 2.30 Å
Cl ×2 at 0.0721 0.9343 0.7478; neighbours 1 N at 1.71 Å, 1 Pt at 2.31 Å
Cl ×2 at 0.5068 0.7755 0.4536; neighbours 1 N at 1.69 Å, 1 Pt at 2.30 Å
Cl ×2 at 0.0009 0.7254 0.0623; neighbours 1 N at 1.69 Å, 1 Pt at 2.34 Å
Volume 91.4 Å³ per formula unit, formation energy 1.337 eV/atom

---

### PtN4Cl4
Space group Imm2 (No. 44), 18 atoms in the conventional cell
Cell: a = 5.554 Å, b = 9.663 Å, c = 6.612 Å
Pt ×2 at 0.0000 0.0000 0.0234; neighbours 4 N at 2.05–2.12 Å, 5 Cl at 2.31–2.89 Å
N ×4 at 0.7395 0.0000 0.7894; neighbours 1 Cl at 1.53 Å, 1 Pt at 2.12 Å
N ×4 at 0.2235 0.0000 0.2692; neighbours 1 Cl at 1.58 Å, 1 Pt at 2.05 Å
Cl ×4 at 0.5000 0.2611 0.5194; neighbours 1 Pt at 2.31 Å
Cl ×2 at 0.5000 0.0000 0.9039; neighbours 2 N at 1.53 Å, 2 Pt at 2.89 Å
Cl ×2 at 0.0000 0.0000 0.4164; neighbours 2 N at 1.58 Å, 1 Pt at 2.60 Å
Volume 177.4 Å³ per formula unit, formation energy 1.283 eV/atom

---

### PtN2Cl2
Space group P-1 (No. 2), 10 atoms in the conventional cell
Cell: a = 5.234 Å, b = 5.637 Å, c = 6.614 Å, α = 71.68 °, β = 88.10 °, γ = 76.60 °
Pt ×2 at 0.9884 0.0010 0.2264; neighbours 3 N at 1.97 Å, 3 Cl at 2.43–2.49 Å
N ×2 at 0.6502 0.8940 0.2590; neighbours 1 Cl at 1.69 Å, 1 Pt at 1.98 Å
N ×2 at 0.1186 0.7608 0.0631; neighbours 2 Pt at 1.97 Å
Cl ×2 at 0.4001 0.1576 0.1713; neighbours 1 N at 1.69 Å, 1 Pt at 2.49 Å
Cl ×2 at 0.8431 0.3042 0.4233; neighbours 2 Pt at 2.43–2.46 Å
Volume 90.0 Å³ per formula unit, formation energy 1.032 eV/atom

---

### PtN2Cl2
Space group P2_1/c (No. 14), 10 atoms in the conventional cell
Cell: a = 6.523 Å, b = 4.217 Å, c = 5.905 Å, β = 115.42 °
Pt ×2 at 0.0000 0.5000 0.5000; neighbours 4 N at 2.08 Å, 2 Cl at 2.36 Å
N ×4 at 0.8356 0.8170 0.2048; neighbours 1 Cl at 1.69 Å, 2 Pt at 2.08 Å
Cl ×4 at 0.7132 0.1236 0.2862; neighbours 1 N at 1.69 Å, 1 Pt at 2.36 Å
Volume 73.4 Å³ per formula unit, formation energy 0.898 eV/atom

---

### PtN2Cl2
Space group P1 (No. 1), 10 atoms in the conventional cell
Cell: a = 3.766 Å, b = 5.731 Å, c = 10.800 Å, α = 75.99 °, β = 88.67 °, γ = 78.37 °
Pt ×1 at 0.1316 0.9224 0.0265; neighbours 2 N at 1.86–1.98 Å, 1 Cl at 2.30 Å
Pt ×1 at 0.7507 0.5746 0.9959; neighbours 3 N at 1.89–1.98 Å
N ×1 at 0.6240 0.2491 0.4478; neighbours 1 Cl at 1.61 Å
N ×1 at 0.0501 0.8020 0.6908; neighbours 1 Cl at 1.60 Å
N ×1 at 0.2419 0.6062 0.0020; neighbours 3 Pt at 1.86–1.90 Å
N ×1 at 0.8575 0.2566 0.9469; neighbours 1 Cl at 1.69 Å, 2 Pt at 1.98 Å
Cl ×1 at 0.6610 0.4920 0.3410; neighbours 1 N at 1.61 Å
Cl ×1 at 0.2002 0.7445 0.5588; neighbours 1 N at 1.60 Å
Cl ×1 at 0.2991 0.0773 0.1893; neighbours 1 Pt at 2.30 Å
Cl ×1 at 0.6839 0.2753 0.8010; neighbours 1 N at 1.69 Å
Volume 110.7 Å³ per formula unit, formation energy 1.152 eV/atom

---

### PtN2Cl2
Space group P2_1/c (No. 14), 10 atoms in the conventional cell
Cell: a = 6.468 Å, b = 4.304 Å, c = 6.798 Å, β = 105.54 °
Pt ×2 at 0.0000 0.5000 0.0000; neighbours 2 N at 1.88 Å, 2 Cl at 2.36 Å
N ×4 at 0.7507 0.7451 0.9347; neighbours 1 Cl at 1.67 Å, 1 Pt at 1.88 Å
Cl ×4 at 0.7208 0.1299 0.9260; neighbours 1 N at 1.67 Å, 1 Pt at 2.36 Å
Volume 91.1 Å³ per formula unit, formation energy 1.187 eV/atom

---

### PtReN4Cl6
Space group P1 (No. 1), 24 atoms in the conventional cell
Cell: a = 8.350 Å, b = 8.617 Å, c = 9.614 Å, α = 82.01 °, β = 68.68 °, γ = 87.19 °
Re ×1 at 0.9857 0.4997 0.5117; neighbours 6 Cl at 2.27–2.48 Å
Re ×1 at 0.9858 0.0022 0.0112; neighbours 6 Cl at 2.26–2.48 Å
Pt ×1 at 0.0290 0.4114 0.8713; neighbours 1 N at 1.74 Å, 4 Cl at 2.37–2.52 Å
Pt ×1 at 0.0242 0.9103 0.3731; neighbours 1 N at 1.74 Å, 4 Cl at 2.36–2.52 Å
N ×1 at 0.0647 0.5510 0.9708; neighbours 1 Pt at 1.74 Å
N ×1 at 0.4337 0.6171 0.7293; neighbours 1 N at 1.10 Å
N ×1 at 0.4360 0.1048 0.2076; neighbours 1 N at 1.10 Å
N ×1 at 0.4487 0.0815 0.3185; neighbours 1 N at 1.10 Å
N ×1 at 0.6457 0.4387 0.2170; neighbours 1 N at 1.10 Å
N ×1 at 0.5434 0.4791 0.3143; neighbours 1 N at 1.10 Å
N ×1 at 0.0553 0.0487 0.4761; neighbours 1 Pt at 1.74 Å
N ×1 at 0.4811 0.7075 0.7748; neighbours 1 N at 1.10 Å
Cl ×1 at 0.8215 0.6865 0.4162; neighbours 1 Re at 2.37 Å, 1 Pt at 2.52 Å
Cl ×1 at 0.1574 0.3294 0.6131; neighbours 1 Re at 2.36 Å, 1 Pt at 2.51 Å
Cl ×1 at 0.8627 0.0870 0.2652; neighbours 1 Pt at 2.36 Å, 1 Re at 2.48 Å
Cl ×1 at 0.1279 0.9290 0.7807; neighbours 1 Re at 2.26 Å
Cl ×1 at 0.1903 0.7183 0.4609; neighbours 1 Pt at 2.37 Å, 1 Re at 2.48 Å
Cl ×1 at 0.1291 0.4245 0.2817; neighbours 1 Re at 2.27 Å
Cl ×1 at 0.1927 0.2187 0.9611; neighbours 1 Pt at 2.37 Å, 1 Re at 2.48 Å
Cl ×1 at 0.1573 0.8315 0.1134; neighbours 1 Re at 2.37 Å, 1 Pt at 2.51 Å
Cl ×1 at 0.7703 0.3229 0.5757; neighbours 1 Re at 2.27 Å
Cl ×1 at 0.8640 0.5860 0.7651; neighbours 1 Pt at 2.37 Å, 1 Re at 2.48 Å
Cl ×1 at 0.7716 0.8244 0.0738; neighbours 1 Re at 2.27 Å
Cl ×1 at 0.8218 0.1897 0.9175; neighbours 1 Re at 2.36 Å, 1 Pt at 2.52 Å
Volume 319.1 Å³ per formula unit, formation energy -0.068 eV/atom

---

### Rh2PtN10Cl10
Space group P1 (No. 1), 23 atoms in the conventional cell
Cell: a = 6.615 Å, b = 6.691 Å, c = 11.717 Å, α = 84.06 °, β = 83.87 °, γ = 87.74 °
Pt ×1 at 0.0024 0.0684 0.5255; neighbours 6 Cl at 2.26–2.43 Å
Rh ×1 at 0.5832 0.2873 0.7410; neighbours 3 N at 1.85–1.86 Å, 4 Cl at 2.29–2.97 Å
Rh ×1 at 0.4182 0.6667 0.2262; neighbours 3 N at 1.70–1.88 Å, 2 Cl at 2.26–3.03 Å
N ×1 at 0.3676 0.4645 0.7788; neighbours 1 Cl at 1.62 Å, 1 Rh at 1.86 Å
N ×1 at 0.5727 0.4584 0.1592; neighbours 1 Cl at 1.64 Å, 1 Rh at 1.88 Å
N ×1 at 0.1655 0.0941 0.9717; neighbours 1 N at 1.10 Å
N ×1 at 0.9856 0.6443 0.9449; neighbours 1 N at 1.10 Å
N ×1 at 0.8316 0.7076 0.9643; neighbours 1 N at 1.10 Å
N ×1 at 0.1217 0.1758 0.0476; neighbours 1 N at 1.10 Å
N ×1 at 0.4286 0.1323 0.6634; neighbours 1 Cl at 1.70 Å, 1 Rh at 1.85 Å
N ×1 at 0.7123 0.4639 0.6273; neighbours 1 Cl at 1.70 Å, 1 Rh at 1.85 Å
N ×1 at 0.4853 0.8760 0.1378; neighbours 1 Rh at 1.70 Å
N ×1 at 0.4873 0.6615 0.3627; neighbours 1 Rh at 1.71 Å
Cl ×1 at 0.6621 0.2347 0.9272; neighbours 1 Rh at 2.29 Å
Cl ×1 at 0.0795 0.6285 0.2308; neighbours 1 Rh at 2.26 Å
Cl ×1 at 0.8621 0.0177 0.7166; neighbours 1 Pt at 2.33 Å, 1 Rh at 2.54 Å
Cl ×1 at 0.1437 0.1278 0.3391; neighbours 1 Pt at 2.28 Å
Cl ×1 at 0.8259 0.3842 0.5021; neighbours 1 N at 1.70 Å, 1 Pt at 2.38 Å
Cl ×1 at 0.1783 0.7710 0.5486; neighbours 1 Pt at 2.27 Å
Cl ×1 at 0.7429 0.9121 0.4644; neighbours 1 Pt at 2.26 Å
Cl ×1 at 0.2646 0.2716 0.5824; neighbours 1 N at 1.70 Å, 1 Pt at 2.43 Å, 1 Rh at 2.97 Å
Cl ×1 at 0.4361 0.6887 0.7951; neighbours 1 N at 1.62 Å, 1 Rh at 2.93 Å
Cl ×1 at 0.6427 0.2627 0.2434; neighbours 1 N at 1.64 Å, 1 Rh at 3.03 Å
Volume 512.7 Å³ per formula unit, formation energy 0.597 eV/atom

* * *

# Crystal structures (±0.7 kcal/mol per atom)

SnPtN4Cl6
Space group P-1 (No. 2), 24 atoms in the conventional cell
Cell: a = 7.020 Å, b = 7.409 Å, c = 11.314 Å, α = 92.81 °, β = 99.44 °, γ = 115.78 °
Sn ×1; neighbours 2 N at 2.14 Å, 6 Cl at 2.37–3.09 Å
Sn ×1; neighbours 2 N at 2.15 Å, 6 Cl at 2.36–3.10 Å
Pt ×1; neighbours 4 N at 1.91–1.93 Å
Pt ×1; neighbours 4 N at 1.92 Å
N ×2; neighbours 1 Cl at 1.68 Å, 1 Pt at 1.93 Å, 1 Sn at 2.14 Å
N ×2; neighbours 1 Cl at 1.70 Å, 1 Pt at 1.92 Å
N ×2; neighbours 1 Cl at 1.69 Å, 1 Pt at 1.93 Å, 1 Sn at 2.15 Å
N ×2; neighbours 1 Cl at 1.70 Å, 1 Pt at 1.91 Å
Cl ×2; neighbours 1 Sn at 2.36 Å
Cl ×2; neighbours 1 Sn at 2.37 Å
Cl ×2; neighbours 1 N at 1.70 Å, 1 Sn at 2.55 Å
Cl ×2; neighbours 1 N at 1.69 Å, 1 Sn at 3.10 Å
Cl ×2; neighbours 1 N at 1.70 Å, 1 Sn at 2.56 Å
Cl ×2; neighbours 1 N at 1.68 Å, 1 Sn at 3.09 Å
Volume 259.0 Å³ per formula unit, formation energy 148 kcal/mol

---

ReNCl4
Space group P2_1/m (No. 11), 36 atoms in the conventional cell
Cell: a = 8.527 Å, b = 11.059 Å, c = 9.517 Å, β = 96.05 °
Re ×4; neighbours 5 Cl at 2.26–2.39 Å, 2 Re at 2.50–2.60 Å
Re ×2; neighbours 4 Cl at 2.21–2.38 Å, 2 Re at 2.50 Å
N ×4
N ×2; neighbours 1 Cl at 1.61 Å
Cl ×4; neighbours 1 Re at 2.26 Å
Cl ×4; neighbours 1 Re at 2.26 Å
Cl ×2; neighbours 1 Re at 2.22 Å
Cl ×2; neighbours 1 Re at 2.21 Å
Cl ×4; neighbours 1 Re at 2.38 Å
Cl ×2; neighbours 1 N at 1.61 Å
Cl ×2; neighbours 2 Re at 2.37 Å
Cl ×4; neighbours 2 Re at 2.38 Å
Volume 148.7 Å³ per formula unit, formation energy 36 kcal/mol